BaB2F8 polymorphs (computed, from a machine-learned potential, ±7 meV/atom)

A) C2/m, 135.8 Å³ per formula unit, energy above the lowest 0 meV/atom; a = 12.448 Å, b = 4.992 Å, c = 4.709 Å, β = 111.8 °
   Ba: 14 F at 2.67–3.32 Å
   B: 4 F at 1.38–1.41 Å
   F: 1 B at 1.38–1.41 Å, 1 to 2 Ba at 2.67–3.32 Å
B) P-1, 153.6 Å³ per formula unit, energy above the lowest 36 meV/atom; a = 5.298 Å, b = 6.538 Å, c = 9.457 Å, α = 109.6 °, β = 94.9 °, γ = 90.8 °
   Ba: 12 F at 2.66–3.11 Å
   B: 4 F at 1.38–1.42 Å
   F: 1 B at 1.38–1.42 Å, 1 to 2 Ba at 2.66–3.11 Å

BaB2O4 polymorphs (±5 kJ/mol)

A) R-3c, 97.8 Å³ per formula unit, energy above the lowest 1.7 kJ/mol; a = 7.208 Å, c = 39.107 Å
   Ba: 6 to 9 O at 2.66–3.05 Å
   B: 3 O at 1.32–1.40 Å
   O: 1 to 2 B at 1.32–1.40 Å, 1 to 3 Ba at 2.66–3.05 Å

B) Cc, 101.4 Å³ per formula unit, energy above the lowest 245.6 kJ/mol; a = 6.551 Å, b = 27.368 Å, c = 6.788 Å, β = 91.7 °
   Ba: 7 to 8 O at 2.52–3.59 Å
   B: 2 to 3 O at 1.23–1.43 Å
   O: 0 to 2 B at 1.23–1.43 Å, 0 to 5 Ba at 2.52–3.59 Å

C) R3c, 94.7 Å³ per formula unit, energy above the lowest 0.0 kJ/mol; a = 12.503 Å, c = 12.594 Å
   Ba: 8 O at 2.62–3.00 Å
   B: 3 O at 1.32–1.41 Å
   O: 1 to 2 B at 1.32–1.41 Å, 1 to 3 Ba at 2.62–3.00 Å